## Crystal structures of Pm3Er (computed, ±0.6 kcal/mol)

1) P6_3/mmc, 128.5 Å³ per formula unit, energy above the lowest 0.0 kcal/mol; a = 7.183 Å, c = 5.753 Å
   Pm (0.168, 0.336, 0.250): 4 Er at 3.54–3.59 Å, 8 Pm at 3.55–3.62 Å
   Er (0.333, 0.667, 0.750): 12 Pm at 3.54–3.59 Å
2) I4/mmm, 126.8 Å³ per formula unit, energy above the lowest 0.7 kcal/mol; a = 5.026 Å, c = 10.042 Å
   Pm (0.000, 0.500, 0.250): 8 Pm at 3.55 Å, 4 Er at 3.55 Å
   Pm (0.500, 0.500, 0.000): 8 Pm at 3.55 Å, 4 Er at 3.55 Å
   Er (0.500, 0.500, 0.500): 12 Pm at 3.55 Å
3) Pm-3m, 126.8 Å³ per formula unit, energy above the lowest 0.7 kcal/mol; a = 5.025 Å
   Pm (0.000, 0.500, 0.500): 8 Pm at 3.55 Å, 4 Er at 3.55 Å
   Er (0.000, 0.000, 0.000): 12 Pm at 3.55 Å


## Pm2LGe in Fm-3m (No. 225): L = Cu, Ag and Au (±0.05 eV per atom)

{"compound": "Pm2CuGe", "a (Å)": "7.116", "volume per formula unit (Å³)": "90.1", "L–Pm distance (Å)": "3.08", "formation energy from the elements (eV per formula unit)": "-2.23"}
{"compound": "Pm2AgGe", "a (Å)": "7.258", "volume per formula unit (Å³)": "95.6", "L–Pm distance (Å)": "3.14", "formation energy from the elements (eV per formula unit)": "-2.34"}
{"compound": "Pm2AuGe", "a (Å)": "7.248", "volume per formula unit (Å³)": "95.2", "L–Pm distance (Å)": "3.14", "formation energy from the elements (eV per formula unit)": "-3.15"}


## PmHoZ2 in Fm-3m (No. 225): Z = Al, In and Tl (±1.2 kcal/mol per atom)

compound,a (Å),shortest distance from Z (Å),energy of formation (kcal/mol)
PmHoAl2,7.188,3.11,-43
PmHoIn2,7.497,3.25,-56
PmHoTl2,7.552,3.27,-50


## Crystal structures of PmHo3 (±7 meV/atom)

A) P6_3/mmc, 124.0 Å³ per formula unit, relative energy 0 meV/atom; a = 7.114 Å, c = 5.656 Å
   Pm (0.333, 0.667, 0.750): 12 Ho at 3.50–3.56 Å
   Ho (0.166, 0.331, 0.250): 8 Ho at 3.49–3.58 Å, 4 Pm at 3.50–3.56 Å

B) I4/mmm, 122.7 Å³ per formula unit, relative energy 20 meV/atom; a = 4.971 Å, c = 9.930 Å
   Pm (0.000, 0.000, 0.000): 12 Ho at 3.51 Å, 4 Pm at 4.97 Å
   Ho (0.000, 0.500, 0.250): 8 Ho at 3.51 Å, 4 Pm at 3.51 Å
   Ho (0.000, 0.000, 0.500): 8 Ho at 3.51 Å, 4 Pm at 3.51 Å

C) Pm-3m, 122.7 Å³ per formula unit, relative energy 20 meV/atom; a = 4.969 Å
   Pm (0.000, 0.000, 0.000): 12 Ho at 3.51 Å, 6 Pm at 4.97 Å
   Ho (0.500, 0.500, 0.000): 8 Ho at 3.51 Å, 4 Pm at 3.51 Å


## Mixtures of solids and their lowest-energy products at 0 K

PmI3 + Sn: no products of lower energy found
Y2Te3 + 3 Sr = 2 Y + 3 SrTe   -359 ± 30 kJ/mol
SnS2 + Zr = Sn + ZrS2   -355 ± 13 kJ/mol
UTe3 + Al2Te3: no products of lower energy found


PmI3 + CsI: no products of lower energy found

IrBr3 + 4 Ru = RuBr3 + Ru3Ir
Formation energies (kcal/mol): IrBr3 -34; Ru 0; RuBr3 -33; Ru3Ir -5.
ΔE = 1×(-33) + 1×(-5) − 1×(-34) − 4×(0) = -4 ± 4 kcal/mol

BiBr3 + Eu = BiBr + EuBr2
Formation energies (kcal/mol): BiBr3 -62.31; Eu 0.00; BiBr -21.63; EuBr2 -167.17.
ΔE = 1×(-21.63) + 1×(-167.17) − 1×(-62.31) − 1×(0.00) ≈ -126 ± 2 kcal/mol

11 CrO3 + 11 Tb2O3 = O2 + Tb11O20 + 11 TbCrO4
Formation energies (kcal/mol): CrO3 -140.2; Tb2O3 -444.4; O2 0.0; Tb11O20 -2549.2; TbCrO4 -379.6.
ΔE = 1×(0.0) + 1×(-2549.2) + 11×(-379.6) − 11×(-140.2) − 11×(-444.4) ≈ -294 ± 18 kcal/mol

Er2S3 + ReS2: no products of lower energy found

5 OsTe2 + 7 Ga = 5 Os + Ga7Te10
Formation energies (kcal/mol): OsTe2 -12; Ga 0; Os 0; Ga7Te10 -163.
ΔE = 5×(0) + 1×(-163) − 5×(-12) − 7×(0) = -103 ± 19 kcal/mol